Polymorphs of Cs2CrCl5O4 (computed, ±8 kJ/mol)

A) P1, 337.8 Å³ per formula unit, relative energy 0.0 kJ/mol; a = 6.215 Å, b = 7.269 Å, c = 7.607 Å, α = 89.3 °, β = 84.2 °, γ = 81.1 °
   Cs: 3 to 4 O at 3.03–3.91 Å, 8 Cl at 3.37–4.17 Å
   Cr: 3 O at 1.61 Å, 1 Cl at 2.19 Å
   Cl: 0 to 1 O at 1.70 Å, 3 to 4 Cs at 3.37–4.17 Å, 0 to 1 Cr at 2.19 Å
   O: 0 to 1 Cr at 1.61 Å, 1 to 2 Cs at 3.03–3.91 Å, 0 to 2 Cl at 1.70 Å
B) P1, 309.8 Å³ per formula unit, relative energy 56.6 kJ/mol; a = 6.779 Å, b = 6.937 Å, c = 7.259 Å, α = 96.0 °, β = 93.3 °, γ = 113.4 °
   Cs: 3 O at 2.96–3.55 Å, 8 to 9 Cl at 3.38–4.39 Å
   Cr: 3 O at 1.58–1.92 Å, 2 Cl at 2.25–2.34 Å
   Cl: 0 to 1 O at 1.64–1.67 Å, 3 to 4 Cs at 3.38–4.39 Å, 0 to 1 Cr at 2.25–2.34 Å
   O: 0 to 1 Cr at 1.58–1.92 Å, 1 to 2 Cs at 2.96–3.55 Å, 0 to 1 Cl at 1.64–1.67 Å